Relaxed crystal structure (computed, machine-learned potential, ±3 kJ/mol per atom)

Sm3OsO7
Space group Pna2_1 (No. 33), 88 atoms in the conventional cell
Cell: a = 14.687 Å, b = 7.396 Å, c = 10.690 Å
Sm ×4 at 0.6113 0.5018 0.1715
Sm ×4 at 0.3620 0.9985 0.6877
Sm ×4 at 0.4713 0.2517 0.9479
Sm ×4 at 0.7214 0.2431 0.9106
Sm ×4 at 0.0239 0.7352 0.8983
Sm ×4 at 0.2262 0.2579 0.4603
Os ×4 at 0.6262 0.9975 0.6779
Os ×4 at 0.6250 0.4979 0.6802
O ×4 at 0.1313 0.7427 0.0505
O ×4 at 0.8554 0.2345 0.8123
O ×4 at 0.6886 0.9483 0.8334
O ×4 at 0.9696 0.9662 0.3074
O ×4 at 0.8815 0.7642 0.8089
O ×4 at 0.4682 0.5428 0.0515
O ×4 at 0.6697 0.2479 0.6876
O ×4 at 0.7376 0.9577 0.5753
O ×4 at 0.0638 0.4564 0.5193
O ×4 at 0.2803 0.4645 0.3108
O ×4 at 0.2210 0.9659 0.5556
O ×4 at 0.3954 0.7679 0.5461
O ×4 at 0.4857 0.9584 0.2791
O ×4 at 0.5809 0.7483 0.6703
Volume 145.1 Å³ per formula unit, formation energy -3175 kJ/mol

* * *

Relaxed crystal structures (±0.05 eV/atom)

### KLaCeSnO6
Space group F-43m (No. 216), 40 atoms in the conventional cell
Cell: a = 8.390 Å
K ×4 at 0.0000 0.0000 0.0000; neighbours 12 O at 2.97 Å
La ×4 at 0.5000 0.5000 0.5000; neighbours 12 O at 2.97 Å
Ce ×4 at 0.2500 0.2500 0.2500; neighbours 6 O at 2.17 Å
Sn ×4 at 0.7500 0.2500 0.2500; neighbours 6 O at 2.02 Å
O ×24 at 0.7500 0.0090 0.2500; neighbours 1 Sn at 2.02 Å, 1 Ce at 2.17 Å, 2 La at 2.97 Å, 2 K at 2.97 Å
Volume 147.7 Å³ per formula unit, formation energy -2.786 eV/atom

### Rb2SbN2O6F3
Space group P2_1 (No. 4), 56 atoms in the conventional cell
Cell: a = 11.175 Å, b = 7.301 Å, c = 11.427 Å, β = 105.07 °
Rb ×2 at 0.9419 0.7619 0.8457; neighbours 8 O at 2.84–3.54 Å, 3 F at 2.98–3.14 Å
Rb ×2 at 0.9497 0.7517 0.3660; neighbours 6 O at 2.85–3.18 Å, 5 F at 2.93–3.30 Å
Rb ×2 at 0.6267 0.5387 0.5633; neighbours 4 F at 2.77–3.51 Å, 6 O at 2.86–3.08 Å
Rb ×2 at 0.6491 0.5082 0.9923; neighbours 4 F at 2.75–2.91 Å, 6 O at 2.90–3.71 Å
Sb ×2 at 0.6109 0.9595 0.8018; neighbours 3 F at 1.93–1.97 Å
Sb ×2 at 0.2162 0.7480 0.6767; neighbours 3 F at 1.93–1.97 Å, 1 O at 2.46 Å
N ×2 at 0.1158 0.8074 0.1619; neighbours 3 O at 1.25 Å
N ×2 at 0.5867 0.7756 0.2694; neighbours 3 O at 1.23–1.27 Å
N ×2 at 0.2597 0.5303 0.4537; neighbours 3 O at 1.23–1.27 Å
N ×2 at 0.2275 0.5048 0.9283; neighbours 3 O at 1.24 Å
O ×2 at 0.7410 0.9032 0.6187; neighbours 1 N at 1.24 Å, 2 Rb at 2.95–3.13 Å
O ×2 at 0.1267 0.8879 0.0682; neighbours 1 N at 1.25 Å, 3 Rb at 2.90–3.07 Å
O ×2 at 0.7785 0.8731 0.0029; neighbours 1 N at 1.25 Å, 2 Rb at 2.99–3.02 Å
O ×2 at 0.1489 0.8861 0.2626; neighbours 1 N at 1.25 Å, 3 Rb at 2.95–3.07 Å
O ×2 at 0.6925 0.8383 0.2914; neighbours 1 N at 1.23 Å, 1 Rb at 2.85 Å
O ×2 at 0.5220 0.7885 0.3427; neighbours 1 N at 1.24 Å, 2 Rb at 2.86–3.08 Å
O ×2 at 0.5417 0.6938 0.1690; neighbours 1 N at 1.27 Å, 2 Rb at 2.93–3.34 Å
O ×2 at 0.0708 0.6502 0.1546; neighbours 1 N at 1.25 Å, 3 Rb at 2.84–3.54 Å
O ×2 at 0.3493 0.6342 0.4871; neighbours 1 N at 1.23 Å, 2 Rb at 3.03–3.07 Å
O ×2 at 0.3163 0.6127 0.9554; neighbours 1 N at 1.24 Å, 2 Rb at 2.95–3.71 Å
O ×2 at 0.1651 0.5536 0.4947; neighbours 1 N at 1.27 Å, 1 Sb at 2.46 Å, 2 Rb at 2.87–3.18 Å
O ×2 at 0.1432 0.5269 0.8329; neighbours 1 N at 1.25 Å, 2 Rb at 2.86–3.01 Å
F ×2 at 0.1849 0.9423 0.5559; neighbours 1 Sb at 1.95 Å, 3 Rb at 2.88–3.25 Å
F ×2 at 0.1744 0.9369 0.7830; neighbours 1 Sb at 1.97 Å, 3 Rb at 2.85–3.14 Å
F ×2 at 0.4712 0.8956 0.6671; neighbours 1 Sb at 1.94 Å, 2 Rb at 2.78–3.51 Å
F ×2 at 0.5170 0.8437 0.9006; neighbours 1 Sb at 1.93 Å, 2 Rb at 2.75–2.91 Å
F ×2 at 0.6686 0.7070 0.7878; neighbours 1 Sb at 1.97 Å, 3 Rb at 2.77–2.98 Å
F ×2 at 0.0397 0.7029 0.6291; neighbours 1 Sb at 1.93 Å, 3 Rb at 2.93–3.30 Å
Volume 225.1 Å³ per formula unit, formation energy -1.456 eV/atom

### Rb2PuO4
Space group I4/mmm (No. 139), 14 atoms in the conventional cell
Cell: a = 4.310 Å, c = 13.687 Å
Rb ×4 at 0.0000 0.0000 0.3493; neighbours 9 O at 2.89–3.05 Å
Pu ×2 at 0.5000 0.5000 0.5000; neighbours 6 O at 1.89–2.16 Å
O ×4 at 0.0000 0.0000 0.1383; neighbours 1 Pu at 1.89 Å, 5 Rb at 2.89–3.05 Å
O ×4 at 0.0000 0.5000 0.0000; neighbours 2 Pu at 2.16 Å, 4 Rb at 2.98 Å
Volume 127.1 Å³ per formula unit, formation energy -2.514 eV/atom

### YMnFe
Space group Imma (No. 74), 12 atoms in the conventional cell
Cell: a = 5.146 Å, b = 5.292 Å, c = 7.557 Å
Y ×4 at 0.5000 0.2500 0.3745; neighbours 6 Fe at 3.04–3.12 Å, 6 Mn at 3.09–3.12 Å, 4 Y at 3.19–3.26 Å
Mn ×4 at 0.7500 0.2500 0.7500; neighbours 2 Mn at 2.57 Å, 4 Fe at 2.64 Å, 6 Y at 3.09–3.12 Å
Fe ×4 at 0.5000 0.0000 0.0000; neighbours 4 Mn at 2.64 Å, 2 Fe at 2.65 Å, 6 Y at 3.04–3.12 Å
Volume 51.4 Å³ per formula unit, formation energy 0.002 eV/atom

### Na2LiYCl6
Space group Fm-3m (No. 225), 40 atoms in the conventional cell
Cell: a = 10.109 Å
Na ×8 at 0.7500 0.2500 0.7500
Li ×4 at 0.5000 0.5000 0.0000; neighbours 6 Cl at 2.47 Å
Y ×4 at 0.5000 0.0000 0.0000; neighbours 6 Cl at 2.59 Å
Cl ×24 at 0.2558 0.5000 0.0000; neighbours 1 Li at 2.47 Å, 1 Y at 2.59 Å
Volume 258.2 Å³ per formula unit, formation energy -2.209 eV/atom

### Mg15V
Space group P-6m2 (No. 187), 16 atoms in the conventional cell
Cell: a = 6.325 Å, c = 10.162 Å
Mg ×1 at 0.6667 0.3333 0.5000; neighbours 12 Mg at 3.16 Å
Mg ×3 at 0.6666 0.8333 0.0000; neighbours 10 Mg at 3.09–3.16 Å, 2 V at 3.16 Å
Mg ×3 at 0.6686 0.8343 0.5000; neighbours 12 Mg at 3.12–3.19 Å
Mg ×6 at 0.8300 0.6600 0.7565; neighbours 1 V at 3.05 Å, 11 Mg at 3.09–3.23 Å
Mg ×2 at 0.3333 0.6667 0.7486; neighbours 12 Mg at 3.12–3.16 Å
V ×1 at 0.6667 0.3333 0.0000; neighbours 12 Mg at 3.05–3.16 Å
Volume 352.1 Å³ per formula unit, formation energy 0.077 eV/atom

### CaZrSi6O17
Space group C2 (No. 5), 100 atoms in the conventional cell
Cell: a = 14.011 Å, b = 13.909 Å, c = 7.791 Å, β = 109.12 °
Ca ×4 at 0.2587 0.2476 0.9525; neighbours 7 O at 2.34–2.56 Å
Zr ×4 at 0.7492 0.9977 0.9993; neighbours 6 O at 2.02–2.14 Å
Si ×4 at 0.8119 0.8642 0.6522; neighbours 4 O at 1.60–1.63 Å
Si ×4 at 0.3124 0.1314 0.6517; neighbours 4 O at 1.60–1.63 Å
Si ×4 at 0.1564 0.1368 0.2654; neighbours 4 O at 1.60 Å
Si ×4 at 0.6564 0.8588 0.2658; neighbours 4 O at 1.60–1.62 Å
Si ×4 at 0.4977 0.4891 0.6979; neighbours 4 O at 1.59–1.63 Å
Si ×4 at 0.4980 0.0066 0.6978; neighbours 4 O at 1.58–1.63 Å
O ×2 at 0.5000 0.5204 0.5000; neighbours 2 Si at 1.61 Å
O ×2 at 0.5000 0.9749 0.5000; neighbours 2 Si at 1.61 Å
O ×4 at 0.7385 0.8942 0.4542; neighbours 2 Si at 1.60 Å
O ×4 at 0.2386 0.1014 0.4539; neighbours 2 Si at 1.60 Å
O ×4 at 0.7730 0.9009 0.8130; neighbours 1 Si at 1.60 Å, 1 Zr at 2.08 Å, 1 Ca at 2.43 Å
O ×4 at 0.2026 0.1249 0.1023; neighbours 1 Si at 1.61 Å, 1 Zr at 2.14 Å, 1 Ca at 2.34 Å
O ×4 at 0.2739 0.0941 0.8127; neighbours 1 Si at 1.61 Å, 1 Zr at 2.09 Å, 1 Ca at 2.44 Å
O ×4 at 0.7026 0.8705 0.1028; neighbours 1 Si at 1.61 Å, 1 Zr at 2.13 Å, 1 Ca at 2.35 Å
O ×4 at 0.3102 0.2477 0.6791; neighbours 2 Si at 1.63 Å, 1 Ca at 2.46 Å
O ×4 at 0.6316 0.7478 0.2892; neighbours 2 Si at 1.61 Å
O ×4 at 0.4258 0.3950 0.6775; neighbours 2 Si at 1.60–1.63 Å
O ×4 at 0.5539 0.5766 0.2267; neighbours 2 Si at 1.60–1.62 Å
O ×4 at 0.4265 0.1014 0.6754; neighbours 2 Si at 1.60–1.63 Å
O ×4 at 0.5544 0.9197 0.2268; neighbours 2 Si at 1.60–1.62 Å
O ×4 at 0.6076 0.0273 0.8354; neighbours 1 Si at 1.58 Å, 1 Zr at 2.02 Å
O ×4 at 0.1074 0.9666 0.8348; neighbours 1 Si at 1.59 Å, 1 Zr at 2.05 Å
O ×4 at 0.3948 0.2890 0.2547; neighbours 1 Ca at 2.56 Å
O ×4 at 0.5723 0.7476 0.8763; neighbours 1 Ca at 2.48 Å
Volume 358.6 Å³ per formula unit, formation energy -2.812 eV/atom

### KH
Space group Fm-3m (No. 225), 8 atoms in the conventional cell
Cell: a = 5.602 Å
K ×4 at 0.5000 0.5000 0.0000; neighbours 6 H at 2.80 Å
H ×4 at 0.0000 0.5000 0.0000; neighbours 6 K at 2.80 Å
Volume 43.9 Å³ per formula unit, formation energy -0.272 eV/atom